## Relaxed crystal structure (computed, ±0.03 eV per atom)

### SrB2O8
Space group C2/c (No. 15), 44 atoms in the conventional cell
Cell: a = 7.653 Å, b = 7.549 Å, c = 8.580 Å, β = 104.87 °
Sr ×4 at 0.0000 0.0753 0.2500
B ×8 at 0.5608 0.1607 0.0665
O ×8 at 0.3365 0.0040 0.3716
O ×8 at 0.0525 0.3491 0.0976
O ×8 at 0.6983 0.2915 0.0530
O ×8 at 0.4503 0.2404 0.1644
Volume 119.8 Å³ per formula unit, formation energy -17.70 eV per formula unit